# Polymorphs of Cs2O3 (calculated, ±3 kJ/mol)

a) I-42d, 114.3 Å³ per formula unit, relative energy 0.0 kJ/mol
   Cs: 9 O at 2.83–3.48 Å
   O: 1 O at 1.53 Å, 6 Cs at 2.83–3.15 Å
   O: 1 O at 1.34 Å, 6 Cs at 3.04–3.26 Å
   O: 1 O at 1.34 Å, 6 Cs at 3.06–3.48 Å

b) Pm-3m, 93.8 Å³ per formula unit, relative energy 484.8 kJ/mol
   Cs: 12 O at 3.21 Å
   Cs: 6 O at 2.27 Å
   O: 6 Cs at 2.27–3.21 Å

# Cs2EO3, E = Ti, Zr and Hf, space group Cmcm (No. 63) (±0.03 eV/atom)

compound: Cs2TiO3, Cs2ZrO3, Cs2HfO3
a (Å): 10.997, 11.228, 11.211
b (Å): 7.591, 7.651, 7.667
c (Å): 5.532, 5.919, 5.873
E–O distance (Å): 1.77, 1.91, 1.91
formation energy from the elements (eV/atom): -2.630, -2.730, -2.766

# Lowest-energy products of mixtures of solids, 0 K

Cs2O + MoO3 → Cs2MoO4   -102 ± 3 kcal/mol
SnCl2 + 2 Li → Sn + 2 LiCl   -116 ± 2 kcal/mol
Tm2O3 + Pm: no products of lower energy found
CdTe + Pb: no products of lower energy found

# Bond lengths by coordination number

bond,neighbours,"average length, median (Å)","average length, middle 80% (Å)",crystals,example
Cs–O,2,3.02,2.84–3.27,4,Cs8MgSn8O12
Cs–O,3,2.97,2.83–3.02,11,CsTlO
Cs–O,4,2.99,2.91–3.07,28,Cs3LaO3
Cs–O,5,3.06,3.00–3.23,22,Cs8In2O7
Cs–O,6,3.10,2.97–3.28,47,Cs4K2CuSi2O8
Cs–O,7,3.18,3.13–3.21,10,CsHO
Cs–O,8,3.17,3.06–3.27,38,Cs2Tc2O5
Cs–O,9,3.16,3.14–3.25,22,Cs2SeO4
Cs–O,10,3.23,3.14–3.29,25,CsB9O14
Cs–O,11,3.32,3.18–3.45,7,CsSeO4
Cs–O,12,3.27,3.03–3.47,106,CsYbO3

# Reaction energies between solids at 0 K

Cs2O + MgBr2 -> 2 CsBr + MgO   -553 ± 10 kJ/mol
3 MgCl2 + La2Se3 -> 3 MgSe + 2 LaCl3   9 ± 40 kJ/mol
ScBr3 + YN -> ScN + YBr3   -163 ± 20 kJ/mol

# Lowest-energy products of mixtures of solids, 0 K

3 Cs2O + 2 Ac = 6 Cs + Ac2O3   -179 ± 5 kcal/mol
Ce2Se3 + Lu = 2 CeSe + LuSe   -24 ± 5 kcal/mol